## Crystal structures of BeP2O6 (calculated, machine-learned potential, ±6 kJ/mol)

A) P2_1/c, 102.3 Å³ per formula unit, relative energy 0.0 kJ/mol
   Be: 4 O at 1.60 Å
   P: 4 O at 1.47–1.59 Å
   O: 1 to 2 P at 1.47–1.59 Å, 0 to 1 Be at 1.60 Å

B) C222_1, 112.3 Å³ per formula unit, relative energy 12.3 kJ/mol
   Be: 4 O at 1.59–1.62 Å
   P: 4 O at 1.47–1.59 Å
   O: 1 to 2 P at 1.47–1.59 Å, 0 to 1 Be at 1.59–1.62 Å

## Crystal structures of BeRu2As (±7 meV/atom)

a) Fm-3m, 48.2 Å³ per formula unit, energy above the lowest 0 meV/atom
   Be: 8 Ru at 2.50 Å
   As: 8 Ru at 2.50 Å
   Ru: 4 As at 2.50 Å, 4 Be at 2.50 Å, 6 Ru at 2.89 Å

b) C2/m, 50.7 Å³ per formula unit, energy above the lowest 223 meV/atom
   Be: 6 Ru at 2.34–2.55 Å
   As: 6 Ru at 2.44–2.55 Å
   Ru: 3 Be at 2.34–2.55 Å, 3 As at 2.44–2.55 Å, 6 Ru at 2.71–2.89 Å